Crystal structures (computed, machine-learned potential, ±0.05 eV per atom)

### Mn2RhPt
Space group Fm-3m (No. 225), 16 atoms in the conventional cell
Cell: a = 6.125 Å
Mn ×8 at 0.2500 0.2500 0.7500
Pt ×4 at 0.0000 0.0000 0.0000
Rh ×4 at 0.0000 0.5000 0.0000
Volume 57.5 Å³ per formula unit, formation energy -1.92 eV per formula unit
Same arrangement of atoms: TiTaMn2, Pd2AuBi, BeVCo2, Zr2PtAu

### Ba2Cu2O5
Space group C2/m (No. 12), 36 atoms in the conventional cell
Cell: a = 16.866 Å, b = 5.641 Å, c = 5.672 Å, β = 107.49 °
Ba ×4 at 0.6149 0.0000 0.0949
Ba ×4 at 0.6178 0.5000 0.6113
Cu ×2 at 0.0000 0.0000 0.0000
Cu ×2 at 0.0000 0.5000 0.5000
Cu ×4 at 0.7349 0.5000 0.1950
O ×8 at 0.9971 0.2603 0.2619
O ×4 at 0.6211 0.5000 0.1340
O ×4 at 0.6657 0.0000 0.5844
O ×4 at 0.7500 0.2500 0.0000
Volume 128.7 Å³ per formula unit, formation energy -14.80 eV per formula unit

### ZnTi3N
Space group Cmcm (No. 63), 20 atoms in the conventional cell
Cell: a = 3.065 Å, b = 10.643 Å, c = 8.308 Å
Ti ×8 at 0.5000 0.3738 0.0396
Ti ×4 at 0.5000 0.0384 0.2500
Zn ×4 at 0.0000 0.2470 0.2500
N ×4 at 0.0000 0.5000 0.0000
Volume 67.8 Å³ per formula unit, formation energy -4.57 eV per formula unit

Crystal structures (±1.2 kcal/mol per atom)

LaPt4B
Space group P6/mmm (No. 191), 12 atoms in the conventional cell
Cell: a = 5.460 Å, c = 7.601 Å
La ×1 at 0.0000 0.0000 0.5000
La ×1 at 0.0000 0.0000 0.0000
B ×2 at 0.6667 0.3333 0.0000
Pt ×2 at 0.6667 0.3333 0.5000
Pt ×6 at 0.0000 0.5000 0.2017
Volume 98.1 Å³ per formula unit, formation energy -106 kcal/mol

CaCo2La3O8
Space group Cm (No. 8), 28 atoms in the conventional cell
Cell: a = 12.216 Å, b = 5.373 Å, c = 5.469 Å, β = 90.26 °
Ca ×2 at 0.3577 0.5000 0.4903
La ×2 at 0.3580 0.0000 0.0150
La ×2 at 0.1375 0.5000 0.9839
La ×2 at 0.1313 0.0000 0.5049
Co ×2 at 0.4935 0.5000 0.0002
Co ×2 at 0.4915 0.0000 0.4998
O ×2 at 0.1725 0.5000 0.5450
O ×2 at 0.1605 0.0000 0.9732
O ×2 at 0.3321 0.5000 0.0355
O ×2 at 0.3181 0.0000 0.4576
O ×4 at 0.0065 0.7529 0.2391
O ×4 at 0.4849 0.2554 0.7583
Volume 179.5 Å³ per formula unit, formation energy -931 kcal/mol